# Relaxed crystal structures (computed, machine-learned potential, ±5 kJ/mol per atom)

### Bi6PtBr10
Space group Pnma (No. 62), 136 atoms in the conventional cell
Cell: a = 16.756 Å, b = 27.171 Å, c = 9.706 Å
Bi ×8 at 0.9376 0.4371 0.8076
Bi ×4 at 0.8452 0.7500 0.6198
Bi ×4 at 0.5821 0.7500 0.2805
Bi ×8 at 0.8533 0.1802 0.1196
Bi ×8 at 0.4272 0.9230 0.6335
Bi ×8 at 0.6309 0.5113 0.6670
Bi ×8 at 0.2164 0.3206 0.7076
Pt ×4 at 0.7872 0.2500 0.9522
Pt ×4 at 0.0000 0.5000 0.0000
Br ×8 at 0.7239 0.1728 0.2986
Br ×8 at 0.2885 0.9276 0.4582
Br ×8 at 0.7869 0.0909 0.9652
Br ×8 at 0.3590 0.1763 0.8871
Br ×8 at 0.5585 0.5885 0.8314
Br ×8 at 0.9254 0.8221 0.4588
Br ×8 at 0.3472 0.5142 0.8162
Br ×8 at 0.9266 0.5535 0.3644
Br ×8 at 0.0019 0.1563 0.9368
Br ×4 at 0.4425 0.2500 0.2211
Br ×4 at 0.8490 0.7500 0.1107
Volume 552.4 Å³ per formula unit, formation energy -952 kJ/mol

### Nb2Si3Ge2S3O24
Space group P1 (No. 1), 102 atoms in the conventional cell
Cell: a = 8.367 Å, b = 8.407 Å, c = 21.951 Å, α = 89.83 °, β = 89.30 °, γ = 60.19 °
Nb: neighbours 6 O at 1.81–2.25 Å
Si: neighbours 4 O at 1.58–1.67 Å
Ge: neighbours 4 to 6 O at 1.70–2.15 Å
S: neighbours 4 O at 1.41–1.52 Å
O: neighbours 0 to 1 S at 1.41–1.52 Å, 0 to 1 Ge at 1.70–2.15 Å, 0 to 1 Si at 1.58–1.67 Å, 0 to 1 Nb at 1.81–2.25 Å
Volume 446.5 Å³ per formula unit, formation energy -7228 kJ/mol

### BaCuSeO
Space group C2/m (No. 12), 16 atoms in the conventional cell
Cell: a = 6.217 Å, b = 5.526 Å, c = 9.762 Å, β = 91.76 °
Ba ×4 at 0.7663 0.0000 0.3513
Cu ×4 at 0.0000 0.7495 0.0000
Se ×4 at 0.7559 0.5000 0.1368
O ×4 at 0.0000 0.7123 0.5000
Volume 83.8 Å³ per formula unit, formation energy -546 kJ/mol

### CuSi2P3
Space group Cm (No. 8), 12 atoms in the conventional cell
Cell: a = 6.015 Å, b = 3.923 Å, c = 9.020 Å, β = 92.39 °
Cu ×2 at 0.8436 0.5000 0.2621
Si ×2 at 0.1767 0.5000 0.9166
Si ×2 at 0.5042 0.5000 0.5698
P ×2 at 0.8299 0.5000 0.0057
P ×2 at 0.1558 0.5000 0.6650
P ×2 at 0.4896 0.5000 0.3307
Volume 106.3 Å³ per formula unit, formation energy -18 kJ/mol